## Crystal structures (calculated, machine-learned potential, ±1.2 kcal/mol per atom)

### CaMg6Bi
Space group Amm2 (No. 38), 16 atoms in the conventional cell
Cell: a = 5.334 Å, b = 6.323 Å, c = 11.895 Å
Ca ×2 at 0.5000 0.0000 0.1741
Mg ×4 at 0.5000 0.2493 0.4204
Mg ×4 at 0.0000 0.7523 0.0727
Mg ×2 at 0.0000 0.0000 0.3408
Mg ×2 at 0.0000 0.5000 0.3351
Bi ×2 at 0.5000 0.5000 0.1634
Volume 200.6 Å³ per formula unit, formation energy -19 kcal/mol

### CaMg6BiO8
Space group Pm (No. 6), 16 atoms in the conventional cell
Cell: a = 4.047 Å, b = 4.189 Å, c = 11.775 Å, β = 91.93 °
Ca ×1 at 0.0691 0.5000 0.0938
Mg ×1 at 0.9887 0.5000 0.4910
Mg ×1 at 0.4849 0.0000 0.4880
Mg ×1 at 0.9566 0.0000 0.2883
Mg ×1 at 0.0049 0.0000 0.6684
Mg ×1 at 0.4775 0.5000 0.3206
Mg ×1 at 0.5040 0.5000 0.6684
Bi ×1 at 0.6422 0.0000 0.9403
O ×1 at 0.9752 0.5000 0.2976
O ×1 at 0.0045 0.5000 0.6716
O ×1 at 0.4626 0.0000 0.3123
O ×1 at 0.5047 0.0000 0.6734
O ×1 at 0.8996 0.0000 0.1071
O ×1 at 0.9852 0.0000 0.4908
O ×1 at 0.5518 0.5000 0.9978
O ×1 at 0.4884 0.5000 0.4906
Volume 199.5 Å³ per formula unit, formation energy -984 kcal/mol

### CaMgPrBiO6
Space group F-43m (No. 216), 40 atoms in the conventional cell
Cell: a = 7.972 Å
Ca ×4 at 0.5000 0.5000 0.5000
Pr ×4 at 0.0000 0.0000 0.0000
Mg ×4 at 0.2500 0.2500 0.7500
Bi ×4 at 0.2500 0.2500 0.2500
O ×24 at 0.0030 0.2500 0.7500
Volume 126.6 Å³ per formula unit, formation energy -556 kcal/mol

### CaMn2Bi2
Space group P-3m1 (No. 164), 5 atoms in the conventional cell
Cell: a = 4.612 Å, c = 7.587 Å
Ca ×1 at 0.0000 0.0000 0.5000
Mn ×2 at 0.6667 0.3333 0.1199
Bi ×2 at 0.6667 0.3333 0.7461
Volume 139.8 Å³ per formula unit, formation energy -43 kcal/mol

### Ca21Mn4Bi18
Space group C2/c (No. 15), 172 atoms in the conventional cell
Cell: a = 17.377 Å, b = 17.370 Å, c = 17.098 Å, β = 93.15 °
Ca ×8 at 0.8603 0.3820 0.5685
Ca ×8 at 0.8195 0.4116 0.3443
Ca ×8 at 0.8330 0.2570 0.7604
Ca ×8 at 0.3121 0.6272 0.1175
Ca ×8 at 0.9942 0.2592 0.4236
Ca ×8 at 0.6693 0.5891 0.1592
Ca ×8 at 0.9023 0.5856 0.4354
Ca ×4 at 0.0000 0.4271 0.7500
Ca ×8 at 0.8070 0.6166 0.6205
Ca ×8 at 0.1339 0.1356 0.9360
Ca ×8 at 0.9137 0.0911 0.9285
Mn ×4 at 0.0000 0.3602 0.2500
Mn ×4 at 0.0000 0.9990 0.2500
Mn ×4 at 0.0000 0.8372 0.2500
Mn ×4 at 0.0000 0.1602 0.2500
Bi ×8 at 0.7402 0.5018 0.9997
Bi ×8 at 0.8277 0.2509 0.9630
Bi ×8 at 0.0055 0.0750 0.3997
Bi ×8 at 0.0110 0.7355 0.3775
Bi ×8 at 0.6452 0.5771 0.7527
Bi ×8 at 0.7896 0.2504 0.4222
Bi ×8 at 0.1772 0.4333 0.7453
Bi ×8 at 0.0069 0.4416 0.3956
Bi ×8 at 0.1289 0.2571 0.2611
Volume 1288.3 Å³ per formula unit, formation energy -868 kcal/mol

### CaMnBiO5
Space group P2_1/c (No. 14), 32 atoms in the conventional cell
Cell: a = 5.630 Å, b = 11.759 Å, c = 7.957 Å, β = 109.42 °
Ca ×4 at 0.5501 0.9058 0.6919
Mn ×4 at 0.1754 0.6453 0.4814
Bi ×4 at 0.0429 0.0923 0.6730
O ×4 at 0.7409 0.0762 0.8204
O ×4 at 0.2380 0.9389 0.8232
O ×4 at 0.1312 0.1775 0.0766
O ×4 at 0.7717 0.5204 0.0129
O ×4 at 0.6798 0.2716 0.0081
Volume 124.2 Å³ per formula unit, formation energy -350 kcal/mol

### CaMnBiO5
Space group Pbca (No. 61), 64 atoms in the conventional cell
Cell: a = 5.402 Å, b = 15.233 Å, c = 11.168 Å
Ca ×8 at 0.5056 0.5526 0.3592
Mn ×8 at 0.9828 0.4009 0.4061
Bi ×8 at 0.9609 0.7664 0.8482
O ×8 at 0.9575 0.2998 0.3375
O ×8 at 0.3049 0.9276 0.0487
O ×8 at 0.2427 0.8459 0.7646
O ×8 at 0.6210 0.4747 0.1807
O ×8 at 0.1643 0.1218 0.0293
Volume 114.9 Å³ per formula unit, formation energy -356 kcal/mol

### CaBiMoO5
Space group Pbca (No. 61), 64 atoms in the conventional cell
Cell: a = 5.410 Å, b = 16.160 Å, c = 10.568 Å
Ca ×8 at 0.5312 0.0607 0.8627
Bi ×8 at 0.9663 0.2697 0.3570
Mo ×8 at 0.0006 0.9121 0.8768
O ×8 at 0.9087 0.8066 0.8187
O ×8 at 0.2426 0.4524 0.5266
O ×8 at 0.2606 0.3440 0.2705
O ×8 at 0.7388 0.9639 0.7223
O ×8 at 0.2022 0.6318 0.5056
Volume 115.5 Å³ per formula unit, formation energy -392 kcal/mol

---

## Crystal structure (±0.05 eV per atom)

### Ca3BiN
Space group Pm-3m (No. 221), 5 atoms in the conventional cell
Cell: a = 4.869 Å
Ca ×3; neighbours 2 N at 2.43 Å, 4 Bi at 3.44 Å, 8 Ca at 3.44 Å
Bi ×1; neighbours 12 Ca at 3.44 Å
N ×1; neighbours 6 Ca at 2.43 Å
Volume 115.5 Å³ per formula unit, formation energy -5.68 eV per formula unit